# Relaxed crystal structures (computed, ±0.7 kcal/mol per atom)

### RhO2
Space group P4_2/mnm (No. 136), 6 atoms in the conventional cell
Cell: a = 4.460 Å, c = 3.076 Å
Rh ×2 at 0.0000 0.0000 0.0000; neighbours 6 O at 1.93–1.96 Å
O ×4 at 0.3067 0.3067 0.0000; neighbours 3 Rh at 1.93–1.96 Å
Volume 30.6 Å³ per formula unit, formation energy -58 kcal/mol
Same arrangement of atoms: PmCl2, FeF2, NiF2, MgF2

---

### SrDy2S4
Space group Pnma (No. 62), 28 atoms in the conventional cell
Cell: a = 11.856 Å, b = 3.988 Å, c = 14.263 Å
Sr ×4 at 0.7559 0.2500 0.1601; neighbours 8 S at 3.08–3.32 Å
Dy ×4 at 0.4281 0.2500 0.1102; neighbours 6 S at 2.70–2.75 Å
Dy ×4 at 0.4202 0.2500 0.6023; neighbours 6 S at 2.67–2.76 Å
S ×4 at 0.0192 0.2500 0.2160; neighbours 3 Dy at 2.67–2.70 Å, 2 Sr at 3.22–3.32 Å
S ×4 at 0.1320 0.2500 0.9754; neighbours 3 Dy at 2.74–2.76 Å, 2 Sr at 3.08 Å
S ×4 at 0.2094 0.2500 0.6774; neighbours 3 Dy at 2.72–2.75 Å, 2 Sr at 3.08 Å
S ×4 at 0.4164 0.2500 0.9207; neighbours 3 Dy at 2.71–2.75 Å, 2 Sr at 3.08 Å
Volume 168.6 Å³ per formula unit, formation energy -397 kcal/mol

---

### Sr2GaW2O7
Space group Ima2 (No. 46), 48 atoms in the conventional cell
Cell: a = 22.301 Å, b = 5.506 Å, c = 5.385 Å
Sr ×8 at 0.6494 0.9846 0.5002; neighbours 9 O at 2.44–3.13 Å
Ga ×4 at 0.7500 0.4295 0.4604; neighbours 4 O at 1.83–1.89 Å
W ×8 at 0.9460 0.4996 0.5033; neighbours 5 O at 1.94–2.70 Å, 1 W at 2.41 Å
O ×8 at 0.5645 0.7480 0.2513; neighbours 2 W at 1.94 Å, 2 Sr at 2.66 Å
O ×4 at 0.7500 0.3780 0.1131; neighbours 2 Ga at 1.88 Å, 2 Sr at 2.44 Å
O ×8 at 0.8256 0.9558 0.0235; neighbours 1 Ga at 1.83 Å, 4 Sr at 2.49–3.13 Å, 1 W at 2.70 Å
O ×8 at 0.9316 0.2508 0.7541; neighbours 2 W at 1.95 Å, 2 Sr at 2.67–2.70 Å
Volume 165.3 Å³ per formula unit, formation energy -667 kcal/mol

---

### LiTa2Te4Br10O
Space group P1 (No. 1), 18 atoms in the conventional cell
Cell: a = 6.832 Å, b = 8.918 Å, c = 9.200 Å, α = 81.99 °, β = 83.98 °, γ = 75.54 °
Li ×1 at 0.5641 0.3001 0.6825; neighbours 1 O at 2.20 Å, 4 Br at 2.49–2.89 Å, 1 Te at 2.92 Å
Ta ×1 at 0.4860 0.3673 0.3572; neighbours 1 O at 1.89 Å, 5 Br at 2.45–2.58 Å
Ta ×1 at 0.5032 0.6544 0.6243; neighbours 1 O at 1.94 Å, 5 Br at 2.44–2.60 Å
Te ×1 at 0.9229 0.8065 0.0201; neighbours 2 Te at 2.71–2.73 Å
Te ×1 at 0.1054 0.1870 0.9982; neighbours 2 Te at 2.72 Å
Te ×1 at 0.1847 0.9059 0.1674; neighbours 2 Te at 2.72 Å
Te ×1 at 0.8888 0.0699 0.8275; neighbours 2 Te at 2.71–2.73 Å, 1 Li at 2.92 Å
Br ×1 at 0.4867 0.1647 0.1823; neighbours 1 Ta at 2.58 Å
Br ×1 at 0.6395 0.5221 0.1568; neighbours 1 Ta at 2.45 Å
Br ×1 at 0.1360 0.5154 0.2955; neighbours 1 Ta at 2.51 Å
Br ×1 at 0.8260 0.2002 0.4287; neighbours 1 Ta at 2.52 Å, 1 Li at 2.89 Å
Br ×1 at 0.6650 0.7994 0.4232; neighbours 1 Ta at 2.44 Å
Br ×1 at 0.3229 0.1958 0.5586; neighbours 1 Li at 2.52 Å, 1 Ta at 2.58 Å
Br ×1 at 0.1569 0.7934 0.5698; neighbours 1 Ta at 2.45 Å
Br ×1 at 0.8459 0.4767 0.6992; neighbours 1 Ta at 2.58 Å, 1 Li at 2.80 Å
Br ×1 at 0.3500 0.4902 0.8423; neighbours 1 Li at 2.49 Å, 1 Ta at 2.60 Å
Br ×1 at 0.5283 0.8363 0.8056; neighbours 1 Ta at 2.53 Å
O ×1 at 0.4959 0.4931 0.5047; neighbours 2 Ta at 1.89–1.94 Å, 1 Li at 2.20 Å
Volume 536.1 Å³ per formula unit, formation energy -390 kcal/mol


# Relaxed crystal structures (±0.05 eV/atom)

### LiMg5
Space group P-62m (No. 189), 6 atoms in the conventional cell
Cell: a = 5.492 Å, c = 5.069 Å
Li ×1 at 0.0000 0.0000 0.0000
Mg ×3 at 0.0000 0.6702 0.5000
Mg ×2 at 0.6667 0.3333 0.0000
Volume 132.4 Å³ per formula unit, formation energy -0.022 eV/atom
Same arrangement of atoms: Mg5Cu, Mg5In, Mg5Sn, Mg5Ga

### Li2FeSiO5
Space group P2_1/c (No. 14), 72 atoms in the conventional cell
Cell: a = 12.645 Å, b = 5.009 Å, c = 12.627 Å, β = 119.22 °
Li ×4 at 0.3362 0.7744 0.1653
Li ×4 at 0.0907 0.7354 0.6617
Li ×4 at 0.1612 0.2868 0.8241
Li ×4 at 0.5808 0.7741 0.4153
Fe ×4 at 0.0679 0.7593 0.8855
Fe ×4 at 0.4311 0.2295 0.3198
Si ×4 at 0.1638 0.2602 0.0715
Si ×4 at 0.6615 0.2797 0.5829
O ×4 at 0.1463 0.5839 0.0529
O ×4 at 0.9977 0.4922 0.7951
O ×4 at 0.1254 0.1058 0.9449
O ×4 at 0.3988 0.8787 0.3487
O ×4 at 0.3049 0.1778 0.1560
O ×4 at 0.0875 0.3581 0.6344
O ×4 at 0.1963 0.6937 0.8501
O ×4 at 0.6462 0.6025 0.5930
O ×4 at 0.4755 0.5027 0.2754
O ×4 at 0.5991 0.1772 0.4435
Volume 87.2 Å³ per formula unit, formation energy -2.263 eV/atom